## Crystal structures (computed, from a machine-learned potential, ±3 kJ/mol per atom)

Sr3TiTa4O15
Space group Pc (No. 7), 46 atoms in the conventional cell
Cell: a = 3.906 Å, b = 12.442 Å, c = 12.454 Å, β = 90.23 °
Sr ×2; neighbours 12 O at 2.66–2.83 Å
Sr ×2; neighbours 11 O at 2.56–3.28 Å
Sr ×2; neighbours 11 O at 2.57–3.26 Å
Ta ×2; neighbours 6 O at 1.88–2.08 Å
Ta ×2; neighbours 6 O at 1.89–2.03 Å
Ta ×2; neighbours 6 O at 1.89–2.09 Å
Ta ×2; neighbours 6 O at 1.89–2.15 Å
Ti ×2; neighbours 6 O at 1.81–2.10 Å
O ×2; neighbours 1 Ta at 1.90 Å, 1 Ti at 2.00 Å, 2 Sr at 2.57–2.65 Å
O ×2; neighbours 2 Ta at 1.88–2.03 Å, 2 Sr at 3.22–3.28 Å
O ×2; neighbours 2 Ta at 1.96–1.98 Å, 2 Sr at 2.67–2.75 Å
O ×2; neighbours 2 Ta at 1.96 Å, 2 Sr at 2.70–2.74 Å
O ×2; neighbours 1 Ta at 1.89 Å, 1 Ti at 2.08 Å, 2 Sr at 2.66–2.74 Å
O ×2; neighbours 2 Ta at 1.94–2.09 Å, 2 Sr at 2.74–2.79 Å
O ×2; neighbours 1 Ti at 1.92 Å, 1 Ta at 2.05 Å, 4 Sr at 2.74–2.83 Å
O ×2; neighbours 2 Ta at 1.90–2.07 Å, 2 Sr at 2.66–2.68 Å
O ×2; neighbours 2 Ta at 1.89–2.02 Å, 2 Sr at 3.04–3.13 Å
O ×2; neighbours 1 Ti at 1.88 Å, 1 Ta at 2.15 Å, 4 Sr at 2.70–2.85 Å
O ×2; neighbours 2 Ta at 1.89–2.08 Å, 2 Sr at 2.66–2.69 Å
O ×2; neighbours 2 Ti at 1.81–2.10 Å, 3 Sr at 2.71–2.81 Å
O ×2; neighbours 2 Ta at 1.96 Å, 1 Sr at 2.66 Å
O ×2; neighbours 2 Ta at 1.96–2.01 Å, 2 Sr at 2.56–2.61 Å
O ×2; neighbours 2 Ta at 1.89–1.99 Å, 2 Sr at 3.17–3.26 Å
Volume 302.6 Å³ per formula unit, formation energy -7329 kJ/mol

---

Sr2TaVO6
Space group Fm-3m (No. 225), 40 atoms in the conventional cell
Cell: a = 7.902 Å
Sr ×8; neighbours 12 O at 2.79 Å
Ta ×4; neighbours 6 O at 1.97 Å
V ×4; neighbours 6 O at 1.98 Å
O ×24; neighbours 1 Ta at 1.97 Å, 1 V at 1.98 Å, 4 Sr at 2.79 Å
Volume 123.4 Å³ per formula unit, formation energy -3115 kJ/mol

---

Sr2YTaO6
Space group I4/m (No. 87), 20 atoms in the conventional cell
Cell: a = 5.770 Å, c = 8.383 Å
Sr ×4; neighbours 12 O at 2.60–3.30 Å
Y ×2; neighbours 6 O at 2.20–2.22 Å
Ta ×2; neighbours 6 O at 1.98 Å
O ×4; neighbours 1 Ta at 1.99 Å, 1 Y at 2.20 Å, 4 Sr at 2.89 Å
O ×8; neighbours 1 Ta at 1.98 Å, 1 Y at 2.22 Å, 4 Sr at 2.60–3.30 Å
Volume 139.5 Å³ per formula unit, formation energy -3397 kJ/mol


## Crystal structure (±0.7 kcal/mol per atom)

### Sr2CoTaO6
Space group Fm-3m (No. 225), 40 atoms in the conventional cell
Cell: a = 7.737 Å
Sr ×8 at 0.7500 0.7500 0.7500; neighbours 12 O at 2.74 Å
Ta ×4 at 0.0000 0.0000 0.0000; neighbours 6 O at 1.96 Å
Co ×4 at 0.0000 0.5000 0.0000; neighbours 6 O at 1.90 Å
O ×24 at 0.7461 0.0000 0.0000; neighbours 1 Co at 1.90 Å, 1 Ta at 1.96 Å, 4 Sr at 2.74 Å
Volume 115.8 Å³ per formula unit, formation energy -660 kcal/mol


## Sr2MnTaO6 polymorphs (±6 kJ/mol)

a) I4/mmm, 123.9 Å³ per formula unit, energy above the lowest 6.8 kJ/mol
   Sr: 12 O at 2.74–2.83 Å
   Ta: 6 O at 1.96 Å
   Mn: 6 O at 1.91–2.16 Å
   O: 1 Ta at 1.96 Å, 1 Mn at 1.91–2.16 Å, 4 Sr at 2.74–2.83 Å

b) P-1, 123.4 Å³ per formula unit, energy above the lowest 0.0 kJ/mol
   Sr: 12 O at 2.53–3.08 Å
   Ta: 6 O at 1.92–2.02 Å
   Mn: 6 O at 1.92–2.17 Å
   O: 1 Mn at 1.92–2.17 Å, 1 Ta at 1.92–2.02 Å, 4 Sr at 2.53–3.08 Å


## Li2SrTa2O7 polymorphs (±7 meV/atom)

a) Cmcm, 139.4 Å³ per formula unit, energy above the lowest 0 meV/atom; a = 18.002 Å, b = 5.572 Å, c = 5.561 Å
   Sr (0.500, 0.255, 0.250): 12 O at 2.53–3.05 Å
   Li (0.760, 0.000, 0.500): 5 O at 2.00–2.25 Å
   Ta (0.615, 0.246, 0.750): 6 O at 1.86–2.09 Å
   O (0.595, 0.000, 0.000): 2 Ta at 1.99 Å, 2 Sr at 2.63 Å
   O (0.782, 0.280, 0.250): 1 Ta at 1.86 Å, 4 Li at 2.00–2.13 Å
   O (0.885, 0.000, 0.000): 2 Ta at 1.98 Å, 1 Li at 2.25 Å, 2 Sr at 2.84 Å
   O (0.000, 0.791, 0.750): 2 Ta at 2.09 Å, 4 Sr at 2.53–3.05 Å

b) I4/mmm, 140.2 Å³ per formula unit, energy above the lowest 3 meV/atom; a = 3.938 Å, c = 18.081 Å
   Sr (0.500, 0.500, 0.500): 12 O at 2.73–2.78 Å
   Li (0.000, 0.500, 0.250): 4 O at 2.05 Å
   Ta (0.500, 0.500, 0.115): 6 O at 1.87–2.08 Å
   O (0.000, 0.000, 0.500): 2 Ta at 2.08 Å, 4 Sr at 2.78 Å
   O (0.500, 0.000, 0.104): 2 Ta at 1.98 Å, 2 Sr at 2.73 Å
   O (0.000, 0.000, 0.281): 1 Ta at 1.87 Å, 4 Li at 2.05 Å


## Sr3CoTaO7 polymorphs (±1.9 kcal/mol)

1) I4_1cd, 159.5 Å³ per formula unit, relative energy 0.0 kcal/mol; a = 5.448 Å, c = 43.000 Å
   Sr: 9 to 10 O at 2.32–3.14 Å
   Ta: 6 O at 1.89–2.05 Å
   Co: 6 O at 1.85–2.38 Å
   O: 0 to 2 Co at 1.85–2.38 Å, 3 to 5 Sr at 2.32–3.14 Å, 0 to 2 Ta at 1.89–2.05 Å
2) Aea2, 159.5 Å³ per formula unit, relative energy 0.0 kcal/mol; a = 5.449 Å, b = 5.448 Å, c = 21.500 Å
   Sr: 9 to 10 O at 2.32–3.14 Å
   Ta: 6 O at 1.89–2.05 Å
   Co: 6 O at 1.85–2.38 Å
   O: 0 to 2 Co at 1.85–2.38 Å, 3 to 5 Sr at 2.32–3.14 Å, 0 to 2 Ta at 1.89–2.05 Å
3) I4mm, 160.7 Å³ per formula unit, relative energy 3.9 kcal/mol; a = 3.903 Å, c = 21.099 Å
   Sr: 9 to 12 O at 2.32–3.20 Å
   Ta: 6 O at 1.89–2.05 Å
   Co: 6 O at 1.96–2.36 Å
   O: 0 to 2 Co at 1.96–2.36 Å, 4 to 5 Sr at 2.32–3.20 Å, 0 to 2 Ta at 1.89–2.05 Å


## LiSr2Ta2N2O4 polymorphs (±7 kJ/mol)

a) C2/m, 135.8 Å³ per formula unit, energy above the lowest 0.0 kJ/mol
   Sr: 8 O at 2.60–3.30 Å, 4 N at 2.64–3.15 Å
   Li: 2 N at 2.00 Å, 2 O at 2.00 Å
   Ta: 4 O at 2.01–2.09 Å, 2 N at 2.04 Å
   N: 1 Li at 2.00 Å, 2 Ta at 2.04 Å, 4 Sr at 2.64–3.15 Å
   O: 0 to 1 Li at 2.00 Å, 2 Ta at 2.01–2.09 Å, 4 Sr at 2.60–3.30 Å

b) Cm, 147.0 Å³ per formula unit, energy above the lowest 30.9 kJ/mol
   Sr: 4 O at 2.55–2.78 Å, 4 N at 2.63–3.22 Å
   Li: 4 O at 1.94–1.99 Å
   Ta: 2 N at 1.84–2.94 Å, 4 O at 2.02–2.04 Å
   N: 2 Ta at 1.84–2.94 Å, 4 Sr at 2.63–3.22 Å
   O: 1 Li at 1.94–1.99 Å, 2 Ta at 2.02–2.04 Å, 2 Sr at 2.55–2.78 Å


## TaTeCl9 polymorphs

a) C2/c, 303.0 Å³ per formula unit, relative energy 3.6 kJ/mol
   Ta: 6 Cl at 2.27–2.46 Å
   Te: 4 Cl at 2.29–2.86 Å
   Cl: 0 to 1 Te at 2.29–2.86 Å, 0 to 1 Ta at 2.27–2.46 Å

b) P-1, 295.0 Å³ per formula unit, relative energy 0.0 kJ/mol
   Ta: 6 Cl at 2.28–2.44 Å
   Te: 3 Cl at 2.29–2.31 Å
   Cl: 0 to 1 Ta at 2.28–2.44 Å, 0 to 1 Te at 2.29–2.31 Å


## Crystal structures (±0.05 eV per atom)

### Ta4SiTe4
Space group Pbam (No. 55), 36 atoms in the conventional cell
Cell: a = 10.431 Å, b = 18.290 Å, c = 4.801 Å
Ta ×4 at 0.6000 0.1110 0.0000
Ta ×4 at 0.3042 0.0574 0.0000
Ta ×4 at 0.2905 0.9621 0.5000
Ta ×4 at 0.4316 0.1187 0.5000
Si ×4 at 0.5000 0.0000 0.2500
Te ×4 at 0.3858 0.2052 0.0000
Te ×4 at 0.1614 0.0985 0.5000
Te ×4 at 0.6706 0.1908 0.5000
Te ×4 at 0.3598 0.4332 0.0000
Volume 229.0 Å³ per formula unit, formation energy -5.14 eV per formula unit

---

### SmAg3
Space group Fm-3m (No. 225), 16 atoms in the conventional cell
Cell: a = 6.915 Å
Sm ×4 at 0.0000 0.0000 0.0000
Ag ×8 at 0.2500 0.2500 0.2500
Ag ×4 at 0.5000 0.5000 0.5000
Volume 82.7 Å³ per formula unit, formation energy -0.64 eV per formula unit